# Polymorphs of Ca3P2O8 (computed, ±7 meV/atom)

a) Pm, 172.9 Å³ per formula unit, relative energy 92 meV/atom; a = 5.153 Å, b = 7.161 Å, c = 5.183 Å, β = 115.3 °
   Ca: 6 to 8 O at 2.24–2.84 Å
   P: 4 O at 1.51–1.58 Å
   O: 1 P at 1.51–1.58 Å, 2 to 4 Ca at 2.24–2.84 Å

b) R-3m, 146.4 Å³ per formula unit, relative energy 12 meV/atom; a = 5.223 Å, c = 18.584 Å
   Ca: 10 to 12 O at 2.24–3.02 Å
   P: 4 O at 1.52–1.54 Å
   O: 1 P at 1.52–1.54 Å, 4 Ca at 2.24–3.02 Å

c) P2_1/c, 177.3 Å³ per formula unit, relative energy 8 meV/atom; a = 12.848 Å, b = 27.103 Å, c = 12.827 Å, β = 107.7 °
   Ca: 6 to 9 O at 2.22–3.15 Å
   P: 4 O at 1.51–1.56 Å
   O: 1 P at 1.51–1.56 Å, 2 to 4 Ca at 2.22–3.15 Å

d) R3, 165.6 Å³ per formula unit, relative energy 0 meV/atom; a = 10.395 Å, c = 37.169 Å
   Ca: 6 to 9 O at 2.23–3.08 Å
   P: 4 O at 1.51–1.56 Å
   O: 1 P at 1.51–1.56 Å, 2 to 3 Ca at 2.23–3.08 Å

e) R3, 173.4 Å³ per formula unit, relative energy 464 meV/atom; a = 10.512 Å, c = 38.058 Å
   Ca: 3 to 10 O at 2.18–3.14 Å
   P: 3 to 4 O at 1.50–1.63 Å
   O: 0 to 1 P at 1.50–1.63 Å, 2 to 4 Ca at 2.18–3.14 Å, 0 to 1 O at 1.49 Å


# Polymorphs of Ca3Pb3I14 (±13 kJ/mol)

a) P-1, 793.6 Å³ per formula unit, energy above the lowest 32.3 kJ/mol; a = 4.391 Å, b = 15.887 Å, c = 23.240 Å, α = 101.0 °, β = 93.1 °, γ = 91.9 °
   Ca: 6 I at 3.05–3.19 Å
   Pb: 6 to 7 I at 3.16–3.58 Å
   I: 0 to 2 Ca at 3.05–3.19 Å, 0 to 1 I at 3.26 Å, 0 to 2 Pb at 3.16–3.58 Å

b) P-1, 805.1 Å³ per formula unit, energy above the lowest 0.0 kJ/mol; a = 4.360 Å, b = 16.119 Å, c = 23.258 Å, α = 99.0 °, β = 93.0 °, γ = 92.4 °
   Ca: 6 to 8 I at 3.00–4.04 Å
   Pb: 6 to 7 I at 3.00–3.69 Å
   I: 0 to 2 I at 2.91–2.94 Å, 0 to 2 Pb at 3.00–3.69 Å, 0 to 2 Ca at 3.00–4.04 Å


# Polymorphs of Ca3Re2N4 (±7 meV/atom)

a) P-1, 135.3 Å³ per formula unit, relative energy 0 meV/atom
   Ca: 5 to 6 N at 2.35–2.98 Å
   Re: 4 N at 1.88–2.25 Å, 0 to 1 Re at 2.64 Å
   N: 2 Re at 1.88–2.25 Å, 4 Ca at 2.35–2.98 Å
b) Pnma, 131.8 Å³ per formula unit, relative energy 23 meV/atom
   Ca: 5 to 6 N at 2.34–3.13 Å
   Re: 4 N at 1.95–2.12 Å, 2 Re at 2.59–2.64 Å
   N: 2 Re at 1.95–2.12 Å, 4 to 5 Ca at 2.34–3.13 Å